# Relaxed crystal structures (computed, ±0.03 eV/atom)

### MnP2O7
Space group P6_3/m (No. 176), 20 atoms in the conventional cell
Cell: a = 4.753 Å, c = 12.248 Å
Mn ×2 at 0.0000 0.0000 0.0000; neighbours 6 O at 1.87 Å
P ×4 at 0.3333 0.6667 0.6227; neighbours 4 O at 1.52–1.56 Å
O ×2 at 0.3333 0.6667 0.7500; neighbours 2 P at 1.56 Å
O ×12 at 0.0491 0.7088 0.9103; neighbours 1 P at 1.52 Å, 1 Mn at 1.87 Å
Volume 119.8 Å³ per formula unit, formation energy -2.230 eV/atom
Same arrangement of atoms: SiP2O7

### Cs3LiCl4
Space group Amm2 (No. 38), 16 atoms in the conventional cell
Cell: a = 4.241 Å, b = 10.540 Å, c = 11.763 Å
Cs ×4 at 0.0000 0.2378 0.7539; neighbours 8 Cl at 3.33–3.73 Å
Cs ×2 at 0.0000 0.0000 0.4872; neighbours 8 Cl at 3.34–3.71 Å
Li ×2 at 0.5000 0.0000 0.0523; neighbours 3 Cl at 2.32–2.35 Å
Cl ×4 at 0.5000 0.2884 0.4974; neighbours 1 Li at 2.32 Å, 6 Cs at 3.57–3.73 Å
Cl ×2 at 0.5000 0.0000 0.7068; neighbours 6 Cs at 3.33 Å
Cl ×2 at 0.5000 0.0000 0.2522; neighbours 1 Li at 2.35 Å, 6 Cs at 3.48 Å
Volume 262.9 Å³ per formula unit, formation energy -2.200 eV/atom